# CsMg6Cu polymorphs (computed, machine-learned potential, ±5 kJ/mol)

A) P1, 211.1 Å³ per formula unit, relative energy 0.0 kJ/mol; a = 3.304 Å, b = 7.014 Å, c = 9.192 Å, α = 97.7 °, β = 90.1 °, γ = 90.0 °
   Cs (0.497, 0.711, 0.446): 2 Cs at 3.30 Å, 2 Cu at 3.51 Å, 12 Mg at 3.76–4.66 Å
   Mg (0.001, 0.873, 0.072): 1 Cu at 2.69 Å, 9 Mg at 3.15–3.30 Å, 2 Cs at 4.11 Å
   Mg (0.001, 0.428, 0.090): 9 Mg at 3.09–3.30 Å, 2 Cs at 3.95 Å
   Mg (1.000, 0.226, 0.612): 8 Mg at 3.11–3.38 Å, 1 Cu at 3.12 Å, 4 Cs at 4.07–4.25 Å
   Mg (0.500, 0.577, 0.829): 2 Cu at 2.70 Å, 9 Mg at 3.19–3.38 Å, 1 Cs at 3.76 Å
   Mg (0.500, 0.137, 0.882): 2 Cu at 2.60 Å, 9 Mg at 3.09–3.30 Å, 1 Cs at 4.66 Å
   Mg (0.502, 0.181, 0.290): 8 Mg at 3.16–3.37 Å, 2 Cs at 3.77–3.80 Å
   Cu (1.000, 0.866, 0.778): 6 Mg at 2.60–3.12 Å, 2 Cs at 3.51 Å

B) Pm, 227.0 Å³ per formula unit, relative energy 15.0 kJ/mol; a = 5.403 Å, b = 4.855 Å, c = 8.933 Å, β = 104.3 °
   Cs (0.600, 0.000, 0.436): 1 Cu at 3.33 Å, 15 Mg at 3.83–4.48 Å, 4 Cs at 4.85–5.40 Å
   Mg (0.698, 0.000, 0.026): 2 Cu at 2.59–2.92 Å, 7 Mg at 2.99–3.18 Å, 1 Cs at 3.83 Å
   Mg (0.159, 0.000, 0.799): 1 Cu at 2.54 Å, 7 Mg at 3.01–3.20 Å, 2 Cs at 3.85–4.48 Å
   Mg (0.011, 0.500, 0.213): 2 Cu at 2.94 Å, 6 Mg at 2.95–3.48 Å, 4 Cs at 4.11–4.12 Å
   Mg (0.370, 0.500, 0.012): 2 Cu at 2.76 Å, 8 Mg at 2.95–3.48 Å, 2 Cs at 4.41 Å
   Mg (0.183, 0.500, 0.603): 5 Mg at 3.01–3.38 Å, 4 Cs at 3.86–3.96 Å
   Mg (0.785, 0.500, 0.823): 9 Mg at 3.12–3.39 Å, 2 Cs at 4.14 Å
   Cu (0.193, 0.000, 0.088): 7 Mg at 2.54–2.94 Å, 1 Cs at 3.33 Å

C) Amm2, 259.6 Å³ per formula unit, relative energy 72.2 kJ/mol; a = 4.803 Å, b = 5.917 Å, c = 18.271 Å
   Cs (0.500, 0.500, 0.227): 12 Mg at 3.90–4.64 Å, 2 Cu at 4.09 Å, 4 Cs at 4.80–5.92 Å
   Mg (0.000, 0.746, 0.031): 1 Cu at 2.70 Å, 7 Mg at 2.91–3.26 Å, 2 Cs at 4.55 Å
   Mg (0.000, 0.000, 0.371): 6 Mg at 3.01–3.26 Å, 2 Cu at 3.03 Å, 4 Cs at 4.64 Å
   Mg (0.500, 0.258, 0.425): 2 Cu at 2.81 Å, 7 Mg at 2.86–3.25 Å, 1 Cs at 3.90 Å
   Mg (0.500, 0.000, 0.085): 6 Mg at 3.00–3.25 Å, 2 Cs at 3.93 Å
   Cu (0.000, 0.500, 0.407): 8 Mg at 2.70–3.03 Å, 2 Cs at 4.09 Å

# Cs3FeF6 polymorphs (±7 meV/atom)

a) I4/mmm, 209.1 Å³ per formula unit, energy above the lowest 52 meV/atom; a = 6.461 Å, c = 10.020 Å
   Cs (0.000, 0.500, 0.250): 8 F at 2.84–3.27 Å
   Cs (0.000, 0.000, 0.500): 10 F at 2.99–3.49 Å
   Fe (0.500, 0.500, 0.500): 6 F at 1.90–2.02 Å
   F (0.794, 0.500, 0.500): 1 Fe at 1.90 Å, 4 Cs at 2.84–3.49 Å
   F (0.000, 0.000, 0.201): 1 Fe at 2.02 Å, 5 Cs at 2.99–3.27 Å
b) Fm-3m, 207.0 Å³ per formula unit, energy above the lowest 0 meV/atom; a = 9.391 Å
   Cs (0.250, 0.750, 0.750): 12 F at 3.35 Å
   Cs (0.000, 0.000, 0.500): 6 F at 2.76 Å
   Fe (0.000, 0.500, 0.500): 6 F at 1.93 Å
   F (0.706, 0.000, 0.500): 1 Fe at 1.93 Å, 5 Cs at 2.76–3.35 Å

# Cs3GF7 (P4/mbm), G = Ti, Cr, Mn and Ni (±0.03 eV per atom)

compound  a (Å)  c (Å)  G–F distance (Å)  energy of formation (eV per formula unit)
Cs3TiF7   8.322  6.244  1.86              -37.04
Cs3CrF7   8.312  6.133  1.80              -32.09
Cs3MnF7   8.248  6.176  1.80              -31.73
Cs3NiF7   8.201  6.121  1.78              -27.00